Lowest-energy products of mixtures of solids, 0 K (calculated, machine-learned potential)

AlBr3 + La -> Al + LaBr3   -388 ± 10 kJ/mol
3 PbF4 + 2 Mo -> 2 MoF3 + 3 PbF2   -1159 ± 30 kJ/mol

---

CaS + Y: no products of lower energy found
CdI2 + HgI2: no products of lower energy found
RuF4 + 2 Cd ⟶ Ru + 2 CdF2   -6.39 ± 0.14 eV
ZrO2 + BeO: no products of lower energy found
Ca3N2 + 2 Eu ⟶ 3 Ca + 2 EuN   -0.70 ± 0.6 eV
LaI3 + PdI2: no products of lower energy found

---

NiBr2 + TcBr4: no products of lower energy found
Tm2Se3 + Cr: no products of lower energy found
4 UTe3 + 2 Er2Te3 = 3 ErUTe4 + ErUTe6   -1 ± 18 kcal/mol

---

AlI3 + TiI4: no products of lower energy found

CaI2 + Pr: no products of lower energy found

3 TiBr4 + 4 Y = 3 Ti + 4 YBr3
Formation energies (eV): TiBr4 -6.280200; Y 0.000000; Ti 0.000000; YBr3 -8.643880.
ΔE = 3×(0.000000) + 4×(-8.643880) − 3×(-6.280200) − 4×(0.000000) ≈ -15.73 ± 0.4 eV

DyF3 + BF3: no products of lower energy found

---

HfBr4 + 2 Eu ⟶ Hf + 2 EuBr2   -165 ± 3 kcal/mol
2 EuF3 + Sm ⟶ 2 EuF2 + SmF2   -89 ± 4 kcal/mol
2 CeF3 + 3 Eu ⟶ 2 Ce + 3 EuF2   -47 ± 5 kcal/mol
12 Eu2S3 + 5 Gd2S3 ⟶ 8 Eu3S4 + Gd10S19   -45 ± 20 kcal/mol
Nd2S3 + 2 Na ⟶ Na2S + 2 NdS   -28 ± 6 kcal/mol
3 BF3 + LaF3 ⟶ LaB3F12   -26 ± 3 kcal/mol

---

4 PtS2 + 8 Cd -> Pt3Cd + 7 CdS + PtS
Formation energies (eV): PtS2 -1.111; Cd 0.000; Pt3Cd -0.849; CdS -1.602; PtS -0.820.
ΔE = 1×(-0.849) + 7×(-1.602) + 1×(-0.820) − 4×(-1.111) − 8×(0.000) ≈ -8.44 ± 0.7 eV

LuF3 + EuF2: no products of lower energy found

HfF4 + XeF2: no products of lower energy found

ScN + PrN: no products of lower energy found

Tl2Te + ZnTe: no products of lower energy found

MnF4 + 2 Hg -> Hg2F2 + MnF2
Formation energies (eV): MnF4 -11.49; Hg 0.00; Hg2F2 -5.06; MnF2 -8.97.
ΔE = 1×(-5.06) + 1×(-8.97) − 1×(-11.49) − 2×(0.00) = -2.54 ± 0.14 eV

FeCl2 + 2 Na -> Fe + 2 NaCl
Formation energies (eV): FeCl2 -3.58; Na 0.00; Fe 0.00; NaCl -4.28.
ΔE = 1×(0.00) + 2×(-4.28) − 1×(-3.58) − 2×(0.00) = -4.98 ± 0.1 eV

PbTe + K2Te: no products of lower energy found

3 GeI4 + 7 Rh -> 3 RhGe + 4 RhI3
Formation energies (eV): GeI4 -1.656; Rh 0.000; RhGe -1.177; RhI3 -1.335.
ΔE = 3×(-1.177) + 4×(-1.335) − 3×(-1.656) − 7×(0.000) ≈ -3.90 ± 0.4 eV

2 Sb2O3 + As2O5 -> As2O3 + 4 SbO2
Formation energies (eV): Sb2O3 -7.41; As2O5 -9.46; As2O3 -6.90; SbO2 -4.78.
ΔE = 1×(-6.90) + 4×(-4.78) − 2×(-7.41) − 1×(-9.46) = -1.74 ± 0.3 eV